## Crystal structures (computed, from a machine-learned potential, ±0.03 eV per atom)

RbBaMnO4
Space group Pnma (No. 62), 28 atoms in the conventional cell
Cell: a = 7.875 Å, b = 5.839 Å, c = 10.251 Å
Rb ×4 at 0.1542 0.2500 0.5856; neighbours 11 O at 2.85–3.59 Å
Ba ×4 at 0.5075 0.7500 0.6916; neighbours 9 O at 2.70–3.13 Å
Mn ×4 at 0.2683 0.7500 0.4166; neighbours 4 O at 1.69 Å
O ×8 at 0.2018 0.9902 0.3391; neighbours 1 Mn at 1.69 Å, 2 Ba at 2.70–2.76 Å, 3 Rb at 2.97–3.23 Å
O ×4 at 0.0165 0.2500 0.9192; neighbours 1 Mn at 1.69 Å, 3 Ba at 2.80–3.13 Å, 2 Rb at 2.85–3.59 Å
O ×4 at 0.6965 0.7500 0.9266; neighbours 1 Mn at 1.70 Å, 2 Ba at 2.73–2.83 Å, 3 Rb at 2.94–3.21 Å
Volume 117.8 Å³ per formula unit, formation energy -15.91 eV per formula unit

Ba2MnReO6
Space group Fm-3m (No. 225), 40 atoms in the conventional cell
Cell: a = 8.135 Å
Ba ×8 at 0.2500 0.7500 0.2500; neighbours 12 O at 2.88 Å
Mn ×4 at 0.5000 0.5000 0.5000; neighbours 6 O at 2.15 Å
Re ×4 at 0.0000 0.0000 0.0000; neighbours 6 O at 1.92 Å
O ×24 at 0.5000 0.7359 0.0000; neighbours 1 Re at 1.92 Å, 1 Mn at 2.15 Å, 4 Ba at 2.88 Å
Volume 134.6 Å³ per formula unit, formation energy -25.20 eV per formula unit